# Relaxed crystal structures (calculated, machine-learned potential, ±0.03 eV/atom)

Li2FeSiO5
Space group P4/nmm (No. 129), 18 atoms in the conventional cell, origin choice 2
Cell: a = 6.332 Å, c = 4.359 Å
Li ×4 at 0.5000 0.5000 0.0000; neighbours 6 O at 2.01–2.43 Å
Fe ×2 at 0.7500 0.7500 0.6099; neighbours 5 O at 1.71–1.93 Å
Si ×2 at 0.7500 0.2500 0.5000; neighbours 4 O at 1.62 Å
O ×8 at 0.5445 0.2500 0.2775; neighbours 1 Si at 1.62 Å, 1 Fe at 1.93 Å, 2 Li at 2.01 Å
O ×2 at 0.7500 0.7500 0.2171; neighbours 1 Fe at 1.71 Å, 4 Li at 2.43 Å
Volume 87.4 Å³ per formula unit, formation energy -2.264 eV/atom

---

Li2Fe2Si3O9
Space group P2_1/c (No. 14), 64 atoms in the conventional cell
Cell: a = 6.270 Å, b = 12.472 Å, c = 11.235 Å, β = 122.58 °
Li ×4 at 0.1846 0.1584 0.9961; neighbours 4 O at 1.96–2.26 Å
Li ×4 at 0.6141 0.1414 0.4672; neighbours 4 O at 1.92–2.12 Å
Fe ×4 at 0.5826 0.0937 0.9365; neighbours 4 O at 1.92–2.11 Å
Fe ×4 at 0.2043 0.0928 0.5626; neighbours 4 O at 1.92–2.11 Å
Si ×4 at 0.7683 0.0310 0.7453; neighbours 4 O at 1.60–1.64 Å
Si ×4 at 0.8005 0.0783 0.2500; neighbours 4 O at 1.62–1.65 Å
Si ×4 at 0.1859 0.2147 0.2474; neighbours 4 O at 1.59–1.64 Å
O ×4 at 0.0291 0.0246 0.7451; neighbours 2 Si at 1.64 Å
O ×4 at 0.8227 0.0687 0.4003; neighbours 1 Si at 1.62 Å, 1 Li at 2.04 Å, 2 Fe at 2.08–2.11 Å
O ×4 at 0.5288 0.0647 0.1040; neighbours 1 Si at 1.62 Å, 2 Fe at 2.06–2.11 Å, 1 Li at 2.16 Å
O ×4 at 0.8358 0.0879 0.8897; neighbours 1 Si at 1.60 Å, 1 Fe at 1.92 Å, 1 Li at 2.04 Å
O ×4 at 0.5472 0.0886 0.6047; neighbours 1 Si at 1.60 Å, 1 Li at 1.92 Å, 1 Fe at 1.94 Å
O ×4 at 0.3107 0.0959 0.2639; neighbours 2 Si at 1.64 Å, 1 Li at 2.12 Å
O ×4 at 0.1332 0.2330 0.6044; neighbours 1 Si at 1.59 Å, 1 Fe at 1.92 Å, 1 Li at 1.96 Å
O ×4 at 0.3818 0.2238 0.8921; neighbours 1 Si at 1.61 Å, 1 Fe at 1.95 Å, 2 Li at 2.08–2.26 Å
O ×4 at 0.9234 0.1910 0.2416; neighbours 2 Si at 1.63 Å
Volume 185.1 Å³ per formula unit, formation energy -2.568 eV/atom

---

LiFeSiO4
Space group R3 (No. 146), 126 atoms in the conventional cell
Cell: a = 13.697 Å, c = 9.167 Å
Li ×9 at 0.5459 0.6890 0.5816; neighbours 4 O at 1.93–1.99 Å
Li ×9 at 0.7943 0.9828 0.4173; neighbours 4 O at 1.92–1.96 Å
Fe ×9 at 0.8062 0.7895 0.2484; neighbours 4 O at 1.86–1.87 Å
Fe ×9 at 0.7846 0.9810 0.7494; neighbours 4 O at 1.86–1.89 Å
Si ×9 at 0.8635 0.5456 0.4169; neighbours 4 O at 1.62 Å
Si ×9 at 0.8037 0.7878 0.5838; neighbours 4 O at 1.63 Å
O ×9 at 0.5511 0.7716 0.7558; neighbours 1 Si at 1.63 Å, 1 Fe at 1.87 Å, 1 Li at 1.94 Å
O ×9 at 0.7972 0.5409 0.2667; neighbours 1 Si at 1.63 Å, 1 Fe at 1.89 Å, 1 Li at 1.99 Å
O ×9 at 0.6796 0.6751 0.5842; neighbours 1 Si at 1.63 Å, 1 Fe at 1.86 Å, 1 Li at 1.93 Å
O ×9 at 0.9874 0.6588 0.4181; neighbours 1 Si at 1.63 Å, 1 Fe at 1.87 Å, 1 Li at 1.92 Å
O ×9 at 0.8760 0.7880 0.7250; neighbours 1 Si at 1.63 Å, 1 Fe at 1.87 Å, 1 Li at 1.96 Å
O ×9 at 0.8692 0.7960 0.4319; neighbours 1 Si at 1.63 Å, 1 Fe at 1.87 Å, 1 Li at 1.93 Å
O ×9 at 0.7849 0.8960 0.5916; neighbours 1 Si at 1.63 Å, 1 Fe at 1.86 Å, 1 Li at 1.96 Å
O ×9 at 0.7933 0.9181 0.2269; neighbours 1 Si at 1.62 Å, 1 Fe at 1.87 Å, 1 Li at 1.95 Å
Volume 82.7 Å³ per formula unit, formation energy -2.495 eV/atom
Same arrangement of atoms: LiVBO4, LiCoPO4, LiCuPO4, LiZnPO4

---

Li2FeSi6O15
Space group P2_1 (No. 4), 48 atoms in the conventional cell
Cell: a = 6.877 Å, b = 12.458 Å, c = 7.376 Å, β = 111.92 °
Li ×2 at 0.8553 0.6626 0.0402; neighbours 3 O at 1.89–2.03 Å
Li ×2 at 0.8041 0.8246 0.3435; neighbours 3 O at 1.94–2.13 Å
Fe ×2 at 0.7413 0.2497 0.7499; neighbours 6 O at 1.80–2.22 Å
Si ×2 at 0.9648 0.3331 0.1900; neighbours 4 O at 1.60–1.64 Å
Si ×2 at 0.9998 0.1537 0.4787; neighbours 4 O at 1.59–1.66 Å
Si ×2 at 0.6961 0.4862 0.5882; neighbours 4 O at 1.60–1.64 Å
Si ×2 at 0.6961 0.9918 0.7954; neighbours 4 O at 1.59–1.62 Å
Si ×2 at 0.4649 0.6594 0.6903; neighbours 4 O at 1.61–1.63 Å
Si ×2 at 0.5051 0.3374 0.0267; neighbours 4 O at 1.58–1.65 Å
O ×2 at 0.0173 0.1920 0.6898; neighbours 1 Si at 1.59 Å, 2 Li at 1.89–2.13 Å, 1 Fe at 2.22 Å
O ×2 at 0.9242 0.7606 0.6128; neighbours 2 Si at 1.64–1.66 Å, 1 Li at 2.01 Å
O ×2 at 0.8499 0.5542 0.5130; neighbours 2 Si at 1.60 Å
O ×2 at 0.9541 0.2647 0.0033; neighbours 1 Si at 1.60 Å, 1 Fe at 1.90 Å, 1 Li at 1.94 Å
O ×2 at 0.9122 0.9455 0.7868; neighbours 2 Si at 1.61 Å
O ×2 at 0.8212 0.3805 0.6910; neighbours 1 Si at 1.60 Å, 1 Fe at 1.82 Å
O ×2 at 0.7093 0.1177 0.8360; neighbours 1 Si at 1.59 Å, 1 Fe at 1.80 Å
O ×2 at 0.7353 0.3653 0.1833; neighbours 2 Si at 1.61 Å
O ×2 at 0.5561 0.2240 0.5044; neighbours 1 Si at 1.61 Å, 1 Fe at 1.81 Å
O ×2 at 0.6348 0.5620 0.7402; neighbours 2 Si at 1.63 Å
O ×2 at 0.7659 0.1191 0.3310; neighbours 2 Si at 1.62 Å
O ×2 at 0.5180 0.9589 0.5899; neighbours 2 Si at 1.60 Å
O ×2 at 0.6525 0.9336 0.9728; neighbours 2 Si at 1.62 Å
O ×2 at 0.4934 0.3160 0.8112; neighbours 1 Si at 1.58 Å, 1 Li at 1.94 Å, 1 Fe at 2.09 Å
O ×2 at 0.5743 0.7309 0.8872; neighbours 2 Si at 1.63–1.65 Å, 1 Li at 2.03 Å
Volume 293.1 Å³ per formula unit, formation energy -2.776 eV/atom